Crystal structures (calculated, from a machine-learned potential, ±0.03 eV/atom)

NbPCl10
Space group P-1 (No. 2), 24 atoms in the conventional cell
Cell: a = 6.759 Å, b = 7.108 Å, c = 13.221 Å, α = 90.29 °, β = 92.01 °, γ = 105.67 °
Nb ×1; neighbours 6 Cl at 2.34–2.37 Å
Nb ×1; neighbours 6 Cl at 2.34–2.36 Å
P ×2; neighbours 4 Cl at 1.93 Å
Cl ×2; neighbours 1 Nb at 2.34 Å
Cl ×2; neighbours 1 Nb at 2.36 Å
Cl ×2; neighbours 1 Nb at 2.35 Å
Cl ×2; neighbours 1 Nb at 2.35 Å
Cl ×2; neighbours 1 Nb at 2.37 Å
Cl ×2; neighbours 1 Nb at 2.34 Å
Cl ×2; neighbours 1 P at 1.93 Å
Cl ×2; neighbours 1 P at 1.93 Å
Cl ×2; neighbours 1 P at 1.93 Å
Cl ×2; neighbours 1 P at 1.94 Å
Volume 305.5 Å³ per formula unit, formation energy -1.126 eV/atom

NbP4S10Cl5
Space group P-1 (No. 2), 40 atoms in the conventional cell
Cell: a = 9.471 Å, b = 10.761 Å, c = 11.319 Å, α = 71.27 °, β = 68.09 °, γ = 67.43 °
Nb ×2; neighbours 6 Cl at 2.25–2.56 Å
P ×2; neighbours 4 S at 1.91–2.10 Å
P ×2; neighbours 4 S at 1.91–2.10 Å
P ×2; neighbours 4 S at 1.91–2.10 Å
P ×2; neighbours 4 S at 1.91–2.10 Å
S ×2; neighbours 1 P at 1.91 Å
S ×2; neighbours 2 P at 2.09 Å
S ×2; neighbours 2 P at 2.10 Å
S ×2; neighbours 2 P at 2.10 Å
S ×2; neighbours 1 P at 1.91 Å
S ×2; neighbours 2 P at 2.10 Å
S ×2; neighbours 1 P at 1.91 Å
S ×2; neighbours 2 P at 2.10 Å
S ×2; neighbours 1 P at 1.91 Å
S ×2; neighbours 2 P at 2.09 Å
Cl ×2; neighbours 1 Nb at 2.30 Å
Cl ×2; neighbours 2 Nb at 2.55 Å
Cl ×2; neighbours 1 Nb at 2.25 Å
Cl ×2; neighbours 1 Nb at 2.30 Å
Cl ×2; neighbours 1 Nb at 2.25 Å
Volume 483.3 Å³ per formula unit, formation energy -0.567 eV/atom

NbP4S5Cl5
Space group P2_1/c (No. 14), 60 atoms in the conventional cell
Cell: a = 6.786 Å, b = 12.948 Å, c = 17.313 Å, β = 103.78 °
Nb ×4; neighbours 5 Cl at 2.25–2.34 Å, 1 P at 2.74 Å
P ×4; neighbours 2 S at 2.08 Å, 1 P at 2.29 Å, 1 Nb at 2.74 Å
P ×4; neighbours 3 S at 2.11 Å
P ×4; neighbours 3 S at 2.12–2.13 Å
P ×4; neighbours 2 S at 2.11 Å, 1 P at 2.29 Å
S ×4; neighbours 2 P at 2.08–2.13 Å
S ×4; neighbours 2 P at 2.11 Å
S ×4; neighbours 2 P at 2.08–2.12 Å
S ×4; neighbours 2 P at 2.11 Å
S ×4; neighbours 2 P at 2.11 Å
Cl ×4; neighbours 1 Nb at 2.33 Å
Cl ×4; neighbours 1 Nb at 2.34 Å
Cl ×4; neighbours 1 Nb at 2.33 Å
Cl ×4; neighbours 1 Nb at 2.25 Å
Cl ×4; neighbours 1 Nb at 2.31 Å
Volume 369.3 Å³ per formula unit, formation energy -0.681 eV/atom